# Crystal structures (calculated, machine-learned potential, ±0.05 eV per atom)

### Li4Co3Ti5O16
Space group P1 (No. 1), 28 atoms in the conventional cell
Cell: a = 5.722 Å, b = 5.771 Å, c = 9.414 Å, α = 90.11 °, β = 90.54 °, γ = 119.22 °
Li ×1; neighbours 4 O at 1.88–1.96 Å
Li ×1; neighbours 4 O at 1.75–2.00 Å
Li ×1; neighbours 4 O at 1.78–1.93 Å
Li ×1; neighbours 4 O at 1.91–1.99 Å
Ti ×1; neighbours 6 O at 1.85–2.14 Å, 2 Co at 2.76–2.80 Å
Ti ×1; neighbours 6 O at 1.88–2.09 Å, 1 Co at 2.76 Å, 1 Ti at 2.88 Å
Ti ×1; neighbours 6 O at 1.80–2.19 Å
Ti ×1; neighbours 6 O at 1.87–2.06 Å, 1 Ti at 2.88 Å
Ti ×1; neighbours 6 O at 1.86–2.11 Å
Co ×1; neighbours 6 O at 1.91–1.99 Å, 1 Ti at 2.76 Å
Co ×1; neighbours 6 O at 1.88–1.99 Å, 1 Ti at 2.80 Å
Co ×1; neighbours 6 O at 1.97–2.13 Å, 1 Ti at 2.76 Å
O ×1; neighbours 1 Li at 1.92 Å, 2 Ti at 1.96–2.03 Å, 1 Co at 1.99 Å
O ×1; neighbours 3 Ti at 1.87–2.19 Å, 1 Li at 1.91 Å
O ×1; neighbours 1 Co at 1.92 Å, 2 Ti at 1.94 Å, 1 Li at 1.96 Å
O ×1; neighbours 1 Li at 1.78 Å, 1 Co at 1.91 Å, 2 Ti at 1.93–1.95 Å
O ×1; neighbours 1 Li at 1.75 Å, 2 Co at 1.88–1.97 Å, 1 Ti at 1.90 Å
O ×1; neighbours 2 Ti at 1.80–2.14 Å, 1 Li at 1.93 Å, 1 Co at 2.10 Å
O ×1; neighbours 2 Ti at 1.88–2.19 Å, 1 Co at 1.95 Å, 1 Li at 1.99 Å
O ×1; neighbours 1 Co at 1.91 Å, 2 Ti at 1.93–2.09 Å, 1 Li at 1.95 Å
O ×1; neighbours 3 Ti at 1.90–2.11 Å, 1 Li at 2.00 Å
O ×1; neighbours 1 Ti at 1.83 Å, 1 Li at 1.86 Å, 2 Co at 1.95–2.13 Å
O ×1; neighbours 1 Li at 1.93 Å, 1 Co at 1.93 Å, 2 Ti at 1.97–2.01 Å
O ×1; neighbours 2 Ti at 1.85–2.01 Å, 1 Li at 1.88 Å, 1 Co at 2.13 Å
O ×1; neighbours 1 Ti at 1.90 Å, 2 Co at 1.91–1.98 Å, 1 Li at 1.91 Å
O ×1; neighbours 1 Li at 1.91 Å, 2 Ti at 1.95–2.09 Å, 1 Co at 1.96 Å
O ×1; neighbours 1 Ti at 1.86 Å, 1 Li at 1.92 Å, 2 Co at 1.93–2.13 Å
O ×1; neighbours 1 Li at 1.92 Å, 2 Ti at 1.98–2.00 Å, 1 Co at 1.99 Å
Volume 271.3 Å³ per formula unit, formation energy -72.23 eV per formula unit

### WN2Cl6
Space group Fm-3m (No. 225), 36 atoms in the conventional cell
Cell: a = 9.618 Å
W ×4; neighbours 6 Cl at 2.28 Å
N ×8
Cl ×24; neighbours 1 W at 2.28 Å
Volume 222.5 Å³ per formula unit, formation energy 3.53 eV per formula unit

### K2ZnH12Se2O14
Space group P2_1/c (No. 14), 62 atoms in the conventional cell
Cell: a = 6.227 Å, b = 12.260 Å, c = 9.117 Å, β = 103.76 °
K ×4; neighbours 8 O at 2.72–3.44 Å
Zn ×2; neighbours 6 O at 2.02–2.13 Å
H ×4; neighbours 1 O at 0.98 Å
H ×4; neighbours 1 O at 0.98 Å
H ×4; neighbours 1 O at 0.98 Å
H ×4; neighbours 1 O at 0.98 Å
H ×4; neighbours 1 O at 0.98 Å
H ×4; neighbours 1 O at 0.98 Å
Se ×4; neighbours 4 O at 1.63 Å
O ×4; neighbours 1 Se at 1.64 Å, 2 K at 2.78–2.92 Å
O ×4; neighbours 1 Se at 1.63 Å, 2 K at 2.96–3.44 Å
O ×4; neighbours 1 Se at 1.64 Å, 1 K at 2.72 Å
O ×4; neighbours 1 Se at 1.64 Å, 1 K at 2.79 Å
O ×4; neighbours 2 H at 0.98 Å, 1 Zn at 2.13 Å, 1 K at 3.00 Å
O ×4; neighbours 2 H at 0.98 Å, 1 Zn at 2.13 Å, 1 K at 2.93 Å
O ×4; neighbours 2 H at 0.98 Å, 1 Zn at 2.02 Å
Volume 338.0 Å³ per formula unit, formation energy -39.50 eV per formula unit

* * *

### NaMo4O14
Space group P1 (No. 1), 19 atoms in the conventional cell
Cell: a = 5.319 Å, b = 5.320 Å, c = 9.569 Å, α = 90.18 °, β = 105.78 °, γ = 90.94 °
Na ×1 at 0.9867 0.0136 0.0007; neighbours 4 O at 2.41 Å
Mo ×1 at 0.2014 0.1215 0.6525; neighbours 6 O at 1.70–2.23 Å
Mo ×1 at 0.7068 0.6271 0.6540; neighbours 6 O at 1.70–2.40 Å
Mo ×1 at 0.7681 0.9091 0.3476; neighbours 6 O at 1.70–2.23 Å
Mo ×1 at 0.2626 0.4036 0.3461; neighbours 6 O at 1.70–2.40 Å
O ×1 at 0.4348 0.8915 0.6317; neighbours 2 Mo at 1.81–2.00 Å
O ×1 at 0.9258 0.3835 0.6339; neighbours 2 Mo at 1.80–2.01 Å
O ×1 at 0.0440 0.6474 0.3664; neighbours 2 Mo at 1.80–2.01 Å
O ×1 at 0.5343 0.1389 0.3682; neighbours 2 Mo at 1.81–2.00 Å
O ×1 at 0.5571 0.6371 0.3938; neighbours 3 Mo at 1.94–2.40 Å
O ×1 at 0.0601 0.1477 0.4117; neighbours 3 Mo at 1.93–2.23 Å
O ×1 at 0.4125 0.3933 0.6062; neighbours 3 Mo at 1.94–2.40 Å
O ×1 at 0.9091 0.8832 0.5884; neighbours 3 Mo at 1.93–2.23 Å
O ×1 at 0.8097 0.6704 0.8364; neighbours 1 Mo at 1.70 Å, 1 Na at 2.41 Å
O ×1 at 0.2446 0.1062 0.8350; neighbours 1 Mo at 1.70 Å, 1 Na at 2.41 Å
O ×1 at 0.1594 0.3605 0.1636; neighbours 1 Mo at 1.70 Å, 1 Na at 2.41 Å
O ×1 at 0.7250 0.9243 0.1651; neighbours 1 Mo at 1.70 Å, 1 Na at 2.41 Å
O ×1 at 0.5672 0.4492 0.0340; neighbours 1 O at 1.21 Å
O ×1 at 0.3988 0.5838 0.9648; neighbours 1 O at 1.21 Å
Volume 260.5 Å³ per formula unit, formation energy -33.69 eV per formula unit

### Mg6FeCu
Space group Amm2 (No. 38), 16 atoms in the conventional cell
Cell: a = 4.535 Å, b = 7.095 Å, c = 9.349 Å
Mg ×4 at 0.0000 0.2855 0.8639; neighbours 2 Cu at 2.76 Å, 9 Mg at 2.90–3.43 Å, 2 Fe at 2.93–2.98 Å
Mg ×2 at 0.0000 0.5000 0.1279; neighbours 10 Mg at 2.90–3.26 Å, 2 Cu at 3.07 Å
Mg ×4 at 0.5000 0.2196 0.1344; neighbours 2 Fe at 2.78 Å, 9 Mg at 2.86–3.43 Å, 2 Cu at 2.91–2.99 Å
Mg ×2 at 0.5000 0.5000 0.3779; neighbours 10 Mg at 2.86–3.26 Å, 2 Fe at 3.01 Å
Fe ×2 at 0.0000 0.5000 0.5898; neighbours 10 Mg at 2.78–3.01 Å
Cu ×2 at 0.5000 0.5000 0.9073; neighbours 10 Mg at 2.76–3.07 Å
Volume 150.4 Å³ per formula unit, formation energy 1.08 eV per formula unit